Li4Co3Sn5O16 polymorphs (calculated, from a machine-learned potential, ±18 kJ/mol)

A) Cm, 297.3 Å³ per formula unit, relative energy 0.0 kJ/mol
   Li: 4 O at 1.75–2.16 Å
   Co: 6 O at 1.92–2.12 Å
   Sn: 6 O at 1.99–2.17 Å
   O: 0 to 2 Co at 1.92–2.12 Å, 1 Li at 1.75–2.16 Å, 1 to 3 Sn at 1.99–2.17 Å
B) P1, 297.9 Å³ per formula unit, relative energy 18.2 kJ/mol
   Li: 4 O at 1.73–2.19 Å
   Co: 6 O at 1.90–2.14 Å
   Sn: 6 O at 1.98–2.20 Å
   O: 1 Li at 1.73–2.19 Å, 0 to 2 Co at 1.90–2.14 Å, 1 to 3 Sn at 1.98–2.20 Å
C) P1, 297.8 Å³ per formula unit, relative energy 21.9 kJ/mol
   Li: 4 O at 1.73–2.22 Å
   Co: 6 O at 1.90–2.14 Å
   Sn: 6 O at 1.98–2.19 Å
   O: 1 Li at 1.73–2.22 Å, 0 to 2 Co at 1.90–2.14 Å, 1 to 3 Sn at 1.98–2.19 Å


CoSn2O6F6 polymorphs (±2 kcal/mol)

A) P-1, 241.0 Å³ per formula unit, energy above the lowest 0.0 kcal/mol; a = 5.401 Å, b = 6.103 Å, c = 7.513 Å, α = 79.4 °, β = 82.3 °, γ = 86.3 °
   Co: 2 O at 1.86 Å, 2 F at 2.12 Å
   Sn: 1 O at 1.87 Å, 4 F at 1.87–2.15 Å
   O: 0 to 1 O at 1.21 Å, 0 to 1 Co at 1.86 Å, 0 to 1 Sn at 1.87 Å
   F: 1 to 2 Sn at 1.87–2.15 Å, 0 to 1 Co at 2.12 Å
B) P1, 186.1 Å³ per formula unit, energy above the lowest 125.9 kcal/mol; a = 5.325 Å, b = 6.287 Å, c = 6.549 Å, α = 110.7 °, β = 110.7 °, γ = 94.9 °
   Co: 6 O at 1.71–1.94 Å
   Sn: 4 F at 1.90–2.11 Å, 2 O at 2.06 Å
   O: 1 Co at 1.71–1.94 Å, 0 to 2 Sn at 2.06 Å
   F: 1 to 2 Sn at 1.90–2.11 Å


Relaxed crystal structure (±1.2 kcal/mol per atom)

Mg14CoSn
Space group P-6m2 (No. 187), 16 atoms in the conventional cell
Cell: a = 6.263 Å, c = 10.014 Å
Mg ×3 at 0.9950 0.4975 0.5000; neighbours 10 Mg at 3.01–3.18 Å, 2 Co at 3.13 Å
Mg ×3 at 0.0010 0.5005 0.0000; neighbours 10 Mg at 3.07–3.20 Å, 2 Sn at 3.13 Å
Mg ×6 at 0.1620 0.8380 0.7375; neighbours 1 Co at 2.96 Å, 10 Mg at 3.01–3.22 Å, 1 Sn at 3.16 Å
Mg ×2 at 0.6667 0.3333 0.7522; neighbours 12 Mg at 3.07–3.14 Å
Co ×1 at 0.0000 0.0000 0.5000; neighbours 12 Mg at 2.96–3.13 Å
Sn ×1 at 0.0000 0.0000 0.0000; neighbours 12 Mg at 3.13–3.16 Å
Volume 340.1 Å³ per formula unit, formation energy 10 kcal/mol
Same arrangement of atoms: LiMg14Ce, Mg14HfSi, LiMg14Mn, Mg14FeGa


Isostructural J3Co8Sn4, J = Pr, Nd, Sm, Tb, Dy and Ho, P6_3mc (No. 186) (±0.05 eV per atom)

compound,a (Å),c (Å),volume per formula unit (Å³),J–Co distance (Å),formation energy from the elements (eV per formula unit)
Pr3Co8Sn4,8.976,7.554,263.5,3.15,−5.75
Nd3Co8Sn4,8.955,7.531,261.5,3.14,−5.76
Sm3Co8Sn4,8.916,7.487,257.7,3.12,−5.81
Tb3Co8Sn4,8.864,7.429,252.8,3.10,−5.78
Dy3Co8Sn4,8.845,7.415,251.2,3.08,−5.78
Ho3Co8Sn4,8.810,7.433,249.8,3.03,−5.75